VH20N2S2O14 polymorphs (computed, ±7 meV/atom)

a) Pc, 365.1 Å³ per formula unit, energy above the lowest 166 meV/atom; a = 5.842 Å, b = 11.975 Å, c = 10.900 Å, β = 106.8 °
   V: 6 O at 1.58–2.09 Å
   H: 0 to 1 N at 1.02 Å, 0 to 1 O at 0.99–1.01 Å
   S: 4 O at 1.46–1.49 Å
   N: 4 H at 1.02 Å
   O: 0 to 1 S at 1.46–1.49 Å, 0 to 2 H at 0.99–1.01 Å, 0 to 1 V at 1.58–2.09 Å

b) P2_1/c, 338.2 Å³ per formula unit, energy above the lowest 0 meV/atom; a = 6.270 Å, b = 12.355 Å, c = 9.125 Å, β = 106.9 °
   V: 6 O at 2.12–2.14 Å
   H: 0 to 1 O at 0.97 Å, 0 to 1 N at 1.02 Å
   S: 4 O at 1.46–1.49 Å
   N: 4 H at 1.02 Å
   O: 0 to 2 H at 0.97 Å, 0 to 1 V at 2.12–2.14 Å, 0 to 1 S at 1.46–1.49 Å


VH5PO7 polymorphs (±9 kJ/mol)

a) P2_1/c, 125.2 Å³ per formula unit, relative energy 70.5 kJ/mol; a = 7.465 Å, b = 7.197 Å, c = 9.433 Å, β = 98.7 °
   V: 6 O at 1.63–2.20 Å
   P: 4 O at 1.50–1.59 Å
   H: 1 O at 0.97–1.02 Å
   O: 0 to 2 H at 0.97–1.02 Å, 0 to 1 P at 1.50–1.59 Å, 0 to 2 V at 1.63–2.20 Å
b) P2_1/c, 129.5 Å³ per formula unit, relative energy 0.0 kJ/mol; a = 7.505 Å, b = 7.341 Å, c = 9.446 Å, β = 95.7 °
   V: 6 O at 1.61–2.28 Å
   P: 4 O at 1.51–1.58 Å
   H: 1 O at 0.97–0.99 Å
   O: 0 to 1 P at 1.51–1.58 Å, 0 to 2 V at 1.61–2.28 Å, 0 to 2 H at 0.97–0.99 Å